# Crystal structures (calculated, machine-learned potential, ±0.07 eV per atom)

RuSbSe
Space group P2_1/c (No. 14), 12 atoms in the conventional cell
Cell: a = 6.331 Å, b = 6.283 Å, c = 6.371 Å, β = 113.01 °
Sb ×4 at 0.6458 0.3652 0.8769; neighbours 3 Ru at 2.61–2.65 Å, 1 Se at 2.69 Å
Ru ×4 at 0.7872 0.9944 0.8001; neighbours 3 Se at 2.43–2.47 Å, 3 Sb at 2.61–2.65 Å
Se ×4 at 0.8482 0.6333 0.6824; neighbours 3 Ru at 2.43–2.47 Å, 1 Sb at 2.69 Å
Volume 58.3 Å³ per formula unit, formation energy -1.48 eV per formula unit

TaRuSb
Space group F-43m (No. 216), 12 atoms in the conventional cell
Cell: a = 6.120 Å
Ta ×4 at 0.7500 0.7500 0.2500; neighbours 4 Ru at 2.65 Å, 6 Sb at 3.06 Å
Sb ×4 at 0.2500 0.7500 0.2500; neighbours 4 Ru at 2.65 Å, 6 Ta at 3.06 Å
Ru ×4 at 0.5000 0.5000 0.0000; neighbours 4 Sb at 2.65 Å, 4 Ta at 2.65 Å
Volume 57.3 Å³ per formula unit, formation energy -1.31 eV per formula unit

RuSb2Te
Space group Immm (No. 71), 32 atoms in the conventional cell
Cell: a = 9.169 Å, b = 9.281 Å, c = 9.296 Å
Sb ×8 at 0.8406 0.3467 0.5000; neighbours 2 Ru at 2.63 Å, 2 Sb at 2.85–2.92 Å
Sb ×8 at 0.3462 0.5000 0.8424; neighbours 2 Ru at 2.63 Å, 2 Sb at 2.82–2.93 Å
Te ×8 at 0.5000 0.8260 0.3428; neighbours 2 Ru at 2.55 Å, 2 Te at 2.92–3.23 Å
Ru ×8 at 0.2500 0.7500 0.2500; neighbours 2 Te at 2.55 Å, 4 Sb at 2.63 Å
Volume 98.9 Å³ per formula unit, formation energy -1.04 eV per formula unit

URuSb2
Space group P4/nmm (No. 129), 8 atoms in the conventional cell, origin choice 2
Cell: a = 4.333 Å, c = 9.307 Å
U ×2 at 0.7500 0.7500 0.2625; neighbours 4 Ru at 3.10 Å, 9 Sb at 3.14–3.75 Å, 4 U at 4.33 Å
Sb ×2 at 0.2500 0.7500 0.0000; neighbours 4 Sb at 3.06 Å, 4 U at 3.27 Å
Sb ×2 at 0.7500 0.7500 0.6657; neighbours 4 Ru at 2.66 Å, 5 U at 3.14–3.75 Å
Ru ×2 at 0.2500 0.7500 0.5000; neighbours 4 Sb at 2.66 Å, 4 Ru at 3.06 Å, 4 U at 3.10 Å
Volume 87.4 Å³ per formula unit, formation energy -2.14 eV per formula unit

Ru2ZnSb
Space group I-4m2 (No. 119), 8 atoms in the conventional cell
Cell: a = 3.841 Å, c = 8.255 Å
Zn ×2 at 0.0000 0.5000 0.7500; neighbours 8 Ru at 2.72–2.82 Å, 4 Sb at 2.82 Å
Sb ×2 at 0.0000 0.0000 0.0000; neighbours 8 Ru at 2.72–2.82 Å, 4 Zn at 2.82 Å
Ru ×2 at 0.5000 0.0000 0.7500; neighbours 4 Zn at 2.72 Å, 4 Sb at 2.82 Å, 4 Ru at 2.82 Å
Ru ×2 at 0.5000 0.5000 0.0000; neighbours 4 Sb at 2.72 Å, 4 Ru at 2.82 Å, 4 Zn at 2.82 Å
Volume 60.9 Å³ per formula unit, formation energy 0.65 eV per formula unit

Ru3Zn11Sb
Space group Ama2 (No. 40), 60 atoms in the conventional cell
Cell: a = 16.806 Å, b = 6.822 Å, c = 7.851 Å
Zn ×8 at 0.8355 0.1217 0.9889; neighbours 2 Ru at 2.54–2.58 Å, 7 Zn at 2.66–2.99 Å, 2 Sb at 3.07–3.16 Å
Zn ×4 at 0.0000 0.5000 0.9973; neighbours 8 Zn at 2.61–2.69 Å, 2 Ru at 2.61 Å
Zn ×8 at 0.8777 0.4822 0.7922; neighbours 3 Ru at 2.56–2.71 Å, 6 Zn at 2.61–2.99 Å, 1 Sb at 2.80 Å
Zn ×8 at 0.1284 0.5598 0.1952; neighbours 6 Zn at 2.55–2.78 Å, 3 Ru at 2.63–2.71 Å, 1 Sb at 3.01 Å
Zn ×4 at 0.0000 0.5000 0.5498; neighbours 2 Ru at 2.48 Å, 8 Zn at 2.61–2.93 Å
Zn ×8 at 0.9891 0.7110 0.2729; neighbours 8 Zn at 2.61–2.90 Å, 2 Ru at 2.73 Å
Zn ×4 at 0.2500 0.2506 0.7981; neighbours 6 Zn at 2.55–2.95 Å, 4 Ru at 2.64–2.84 Å, 1 Sb at 2.88 Å
Sb ×4 at 0.7500 0.7617 0.1653; neighbours 4 Ru at 2.66–2.76 Å, 9 Zn at 2.80–3.16 Å
Ru ×8 at 0.8888 0.7670 0.0031; neighbours 10 Zn at 2.48–2.84 Å, 1 Sb at 2.66 Å, 1 Ru at 3.29 Å
Ru ×4 at 0.7500 0.4282 0.9851; neighbours 8 Zn at 2.54–2.74 Å, 2 Sb at 2.68–2.76 Å, 2 Ru at 3.29 Å
Volume 225.0 Å³ per formula unit, formation energy -2.51 eV per formula unit

ZrRu2Sb
Space group Cm (No. 8), 8 atoms in the conventional cell
Cell: a = 9.612 Å, b = 3.265 Å, c = 4.474 Å, β = 105.67 °
Zr ×2 at 0.9952 0.0000 0.9389; neighbours 7 Ru at 2.71–2.79 Å, 4 Sb at 3.08–3.18 Å, 2 Zr at 3.26 Å
Sb ×2 at 0.7564 0.0000 0.3116; neighbours 7 Ru at 2.73–2.79 Å, 4 Zr at 3.08–3.18 Å, 2 Sb at 3.26 Å
Ru ×2 at 0.7565 0.5000 0.8176; neighbours 3 Zr at 2.71–2.75 Å, 4 Sb at 2.75–2.79 Å, 6 Ru at 3.05–3.26 Å
Ru ×2 at 0.9920 0.5000 0.4319; neighbours 3 Sb at 2.73 Å, 4 Zr at 2.75–2.79 Å, 6 Ru at 3.05–3.26 Å
Volume 67.6 Å³ per formula unit, formation energy -1.45 eV per formula unit

ZrRu2Sb
Space group Fm-3m (No. 225), 16 atoms in the conventional cell
Cell: a = 6.409 Å
Zr ×4 at 0.0000 0.0000 0.5000; neighbours 8 Ru at 2.78 Å, 6 Sb at 3.20 Å
Sb ×4 at 0.5000 0.0000 0.5000; neighbours 8 Ru at 2.78 Å, 6 Zr at 3.20 Å
Ru ×8 at 0.2500 0.7500 0.2500; neighbours 4 Sb at 2.78 Å, 4 Zr at 2.78 Å, 6 Ru at 3.20 Å
Volume 65.8 Å³ per formula unit, formation energy -1.96 eV per formula unit

# Crystal structure (±5 kJ/mol per atom)

Sc5Ru3
Space group P6_3/mcm (No. 193), 16 atoms in the conventional cell
Cell: a = 7.734 Å, c = 5.784 Å
Sc ×4; neighbours 6 Ru at 2.78 Å, 8 Sc at 2.89–3.26 Å
Sc ×6; neighbours 5 Ru at 2.68–3.09 Å, 10 Sc at 3.26–3.51 Å
Ru ×6; neighbours 9 Sc at 2.68–3.09 Å, 2 Ru at 3.31 Å
Volume 149.8 Å³ per formula unit, formation energy -303 kJ/mol